## Crystal structure (calculated, from a machine-learned potential, ±0.03 eV per atom)

MgBiSbO5
Space group Pbca (No. 61), 64 atoms in the conventional cell
Cell: a = 5.288 Å, b = 15.470 Å, c = 9.809 Å
Mg ×8 at 0.4882 0.9106 0.3505; neighbours 6 O at 1.99–2.33 Å
Bi ×8 at 0.9426 0.7541 0.8668; neighbours 5 O at 2.14–2.54 Å
Sb ×8 at 0.0706 0.0598 0.3798; neighbours 6 O at 1.92–2.03 Å
O ×8 at 0.9477 0.1709 0.3097; neighbours 1 Sb at 1.96 Å, 2 Bi at 2.16–2.43 Å
O ×8 at 0.1614 0.5554 0.9625; neighbours 2 Sb at 1.98–2.02 Å, 1 Mg at 2.11 Å
O ×8 at 0.2268 0.6747 0.7686; neighbours 2 Mg at 2.07–2.17 Å, 2 Bi at 2.14–2.17 Å
O ×8 at 0.7915 0.0057 0.2671; neighbours 2 Sb at 2.02 Å, 2 Mg at 2.14–2.33 Å
O ×8 at 0.3297 0.3806 0.9786; neighbours 1 Sb at 1.92 Å, 1 Mg at 1.99 Å, 1 Bi at 2.54 Å
Volume 100.3 Å³ per formula unit, formation energy -15.04 eV per formula unit

---

## Crystal structures (±1.2 kcal/mol per atom)

### CdN
Space group F-43m (No. 216), 8 atoms in the conventional cell
Cell: a = 5.068 Å
Cd ×4 at 0.2500 0.7500 0.2500; neighbours 4 N at 2.19 Å
N ×4 at 0.5000 0.5000 0.5000; neighbours 4 Cd at 2.19 Å
Volume 32.5 Å³ per formula unit, formation energy 56 kcal/mol
Same arrangement of atoms: BeSe, CuS, BN, InAs

### C3H10Cl9NSb2
Space group P1 (No. 1), 50 atoms in the conventional cell
Cell: a = 8.449 Å, b = 10.049 Å, c = 11.925 Å, α = 103.15 °, β = 98.10 °, γ = 100.58 °
Sb ×1 at 0.0656 0.0151 0.9090; neighbours 1 H at 1.71 Å, 1 Cl at 2.44 Å
Sb ×1 at 0.5222 0.1548 0.1589; neighbours 2 C at 2.13 Å, 1 Cl at 2.45 Å
Sb ×1 at 0.5882 0.1350 0.8169; neighbours 1 H at 1.71 Å, 3 Cl at 2.39–2.62 Å
Sb ×1 at 0.9290 0.9640 0.1039; neighbours 1 C at 2.18 Å, 1 Cl at 2.40 Å
H ×1 at 0.4874 0.9820 0.4533; neighbours 1 C at 1.08 Å
H ×1 at 0.3287 0.3195 0.5051
H ×1 at 0.9519 0.1911 0.6755
H ×1 at 0.9352 0.5121 0.5824; neighbours 1 N at 1.03 Å
H ×1 at 0.3751 0.2864 0.5447
H ×1 at 0.0272 0.1972 0.6494
H ×1 at 0.9548 0.6192 0.7167; neighbours 1 N at 1.02 Å
H ×1 at 0.4714 0.2130 0.9058; neighbours 1 Sb at 1.71 Å
H ×1 at 0.0082 0.7351 0.1631; neighbours 1 C at 1.09 Å
H ×1 at 0.0883 0.8290 0.5898
H ×1 at 0.5120 0.7003 0.7479; neighbours 1 N at 1.02 Å
H ×1 at 0.9973 0.8116 0.5721
H ×1 at 0.9291 0.4477 0.7013; neighbours 1 N at 1.02 Å
H ×1 at 0.4907 0.5973 0.6133; neighbours 1 N at 1.01 Å
H ×1 at 0.9250 0.1123 0.8826; neighbours 1 Sb at 1.71 Å
H ×1 at 0.0514 0.3731 0.8957; neighbours 1 C at 1.09 Å
H ×1 at 0.5218 0.5316 0.7284; neighbours 1 N at 1.02 Å
H ×1 at 0.2432 0.3337 0.8669; neighbours 1 C at 1.09 Å
H ×1 at 0.2392 0.5007 0.9586; neighbours 1 C at 1.08 Å
H ×1 at 0.9147 0.6870 0.0116; neighbours 1 C at 1.09 Å
C ×1 at 0.6144 0.2377 0.3428; neighbours 1 C at 1.32 Å, 1 Cl at 1.70 Å, 1 Sb at 2.13 Å
C ×1 at 0.5385 0.3270 0.3052; neighbours 1 C at 1.32 Å, 1 Cl at 1.69 Å, 1 Sb at 2.13 Å
C ×1 at 0.0044 0.7651 0.0809; neighbours 2 H at 1.09 Å, 1 Cl at 1.78 Å, 1 Sb at 2.18 Å
C ×1 at 0.9493 0.5052 0.4110; neighbours 2 Cl at 1.69 Å
C ×1 at 0.1817 0.3899 0.9300; neighbours 3 H at 1.08 Å, 1 Cl at 1.79 Å
C ×1 at 0.5051 0.8760 0.4284; neighbours 1 H at 1.08 Å, 3 Cl at 1.76 Å
N ×1 at 0.4684 0.6012 0.6952; neighbours 3 H at 1.01 Å
N ×1 at 0.9797 0.5292 0.6706; neighbours 3 H at 1.02 Å, 1 Cl at 1.94 Å
Cl ×1 at 0.2011 0.3222 0.0569; neighbours 1 C at 1.79 Å
Cl ×1 at 0.5627 0.6876 0.9968; neighbours 1 Cl at 2.00 Å
Cl ×1 at 0.7145 0.2232 0.4718; neighbours 1 C at 1.70 Å
Cl ×1 at 0.2010 0.7702 0.0430; neighbours 1 C at 1.78 Å
Cl ×1 at 0.1711 0.0839 0.2489; neighbours 1 Sb at 2.40 Å
Cl ×1 at 0.3611 0.0692 0.6564; neighbours 1 Sb at 2.39 Å
Cl ×1 at 0.5881 0.8535 0.2995; neighbours 1 C at 1.76 Å
Cl ×1 at 0.4925 0.4832 0.3598; neighbours 1 C at 1.69 Å
Cl ×1 at 0.8953 0.6055 0.3217; neighbours 1 C at 1.70 Å
Cl ×1 at 0.6415 0.8528 0.5452; neighbours 1 C at 1.77 Å
Cl ×1 at 0.0644 0.3979 0.3510; neighbours 1 C at 1.69 Å
Cl ×1 at 0.3127 0.7601 0.4038; neighbours 1 C at 1.76 Å
Cl ×1 at 0.7653 0.2629 0.0936; neighbours 1 Sb at 2.45 Å
Cl ×1 at 0.8587 0.8059 0.7992; neighbours 1 Sb at 2.44 Å
Cl ×1 at 0.4875 0.9141 0.8895; neighbours 1 Sb at 2.60 Å
Cl ×1 at 0.6884 0.3821 0.7820; neighbours 1 Sb at 2.62 Å
Cl ×1 at 0.2156 0.5594 0.6849; neighbours 1 N at 1.94 Å
Cl ×1 at 0.6164 0.5328 0.0649; neighbours 1 Cl at 2.00 Å
Volume 475.7 Å³ per formula unit, formation energy −100 kcal/mol

### Sr2CaOsO6
Space group Fm-3m (No. 225), 40 atoms in the conventional cell
Cell: a = 8.189 Å
Sr ×8 at 0.2500 0.2500 0.2500; neighbours 12 O at 2.90 Å
Ca ×4 at 0.5000 0.5000 0.5000; neighbours 6 O at 2.20 Å
Os ×4 at 0.0000 0.5000 0.5000; neighbours 6 O at 1.90 Å
O ×24 at 0.2319 0.0000 0.0000; neighbours 1 Os at 1.90 Å, 1 Ca at 2.20 Å, 4 Sr at 2.90 Å
Volume 137.3 Å³ per formula unit, formation energy −560 kcal/mol
Same arrangement of atoms: Rb2AgInBr6, Cs2HgSbI6, Na2LiGaF6, Rb2KScF6

### CeHC3O6
Space group Pnma (No. 62), 44 atoms in the conventional cell
Cell: a = 7.294 Å, b = 10.795 Å, c = 6.715 Å
Ce ×4 at 0.2894 0.2500 0.6303; neighbours 9 O at 2.49–2.55 Å
H ×4 at 0.7194 0.2500 0.3792; neighbours 1 C at 1.09 Å
C ×4 at 0.8687 0.2500 0.3724; neighbours 1 H at 1.09 Å, 2 O at 1.24–1.27 Å
C ×8 at 0.4091 0.5226 0.4526; neighbours 2 O at 1.24–1.27 Å, 1 C at 1.55 Å
O ×4 at 0.9542 0.2500 0.5377; neighbours 1 C at 1.27 Å, 2 Ce at 2.52 Å
O ×8 at 0.0797 0.1226 0.8552; neighbours 1 C at 1.27 Å, 2 Ce at 2.53–2.55 Å
O ×8 at 0.2687 0.4603 0.4790; neighbours 1 C at 1.24 Å, 1 Ce at 2.49 Å
O ×4 at 0.9439 0.2500 0.2061; neighbours 1 C at 1.24 Å, 1 Ce at 2.52 Å
Volume 132.2 Å³ per formula unit, formation energy −471 kcal/mol